## Crystal structure (calculated, machine-learned potential, ±0.05 eV/atom)

### SrMoH3AsO8
Space group P-1 (No. 2), 56 atoms in the conventional cell
Cell: a = 8.939 Å, b = 9.323 Å, c = 9.722 Å, α = 65.17 °, β = 64.57 °, γ = 67.96 °
Sr ×2 at 0.8036 0.3609 0.8952
Sr ×2 at 0.6393 0.1914 0.6093
Mo ×2 at 0.7716 0.9339 0.2710
Mo ×2 at 0.0674 0.2466 0.2271
As ×2 at 0.5900 0.7792 0.6736
As ×2 at 0.2288 0.3908 0.8214
H ×2 at 0.3305 0.7293 0.7793
H ×2 at 0.4327 0.5293 0.7177
H ×2 at 0.4667 0.2373 0.9697
H ×2 at 0.7502 0.5320 0.5371
H ×2 at 0.6352 0.1029 0.9619
H ×2 at 0.8846 0.3677 0.5537
O ×2 at 0.6234 0.7657 0.4962
O ×2 at 0.2389 0.3816 0.9925
O ×2 at 0.5046 0.9551 0.7116
O ×2 at 0.0485 0.4887 0.7794
O ×2 at 0.7599 0.6707 0.7323
O ×2 at 0.3090 0.2057 0.7994
O ×2 at 0.4362 0.6616 0.8045
O ×2 at 0.3870 0.4900 0.6685
O ×2 at 0.7332 0.0518 0.3896
O ×2 at 0.9342 0.2808 0.1213
O ×2 at 0.9620 0.7911 0.2820
O ×2 at 0.2115 0.0618 0.2144
O ×2 at 0.8197 0.0666 0.0785
O ×2 at 0.9416 0.2025 0.4265
O ×2 at 0.5862 0.2128 0.9056
O ×2 at 0.7699 0.4206 0.6067
Volume 161.2 Å³ per formula unit, formation energy -1.862 eV/atom